## Crystal structures (calculated, ±0.7 kcal/mol per atom)

NTeIO10
Space group P1 (No. 1), 26 atoms in the conventional cell
Cell: a = 5.413 Å, b = 6.650 Å, c = 13.254 Å, α = 101.68 °, β = 91.29 °, γ = 113.22 °
Te ×1 at 0.5269 0.4167 0.7806
Te ×1 at 0.4737 0.5818 0.2195
I ×1 at 0.7202 0.1653 0.2397
I ×1 at 0.2803 0.8334 0.7603
N ×1 at 0.1920 0.8265 0.0523
N ×1 at 0.8086 0.1720 0.9477
O ×1 at 0.2692 0.5367 0.7979
O ×1 at 0.7317 0.4620 0.2022
O ×1 at 0.2295 0.4334 0.5462
O ×1 at 0.7747 0.5724 0.4535
O ×1 at 0.2897 0.1226 0.7191
O ×1 at 0.7105 0.8761 0.2810
O ×1 at 0.9270 0.7428 0.5126
O ×1 at 0.0685 0.2628 0.4899
O ×1 at 0.7548 0.5272 0.6906
O ×1 at 0.2459 0.4710 0.3095
O ×1 at 0.6641 0.4319 0.9077
O ×1 at 0.3366 0.5666 0.0924
O ×1 at 0.0217 0.2403 0.9406
O ×1 at 0.9789 0.7582 0.0595
O ×1 at 0.6400 0.9606 0.7926
O ×1 at 0.3606 0.0381 0.2072
O ×1 at 0.1514 0.8947 0.8786
O ×1 at 0.8493 0.1039 0.1215
O ×1 at 0.5266 0.9445 0.5225
O ×1 at 0.4678 0.0586 0.4748
Volume 213.3 Å³ per formula unit, formation energy -72 kcal/mol

LiFe2P2O8
Space group P1 (No. 1), 78 atoms in the conventional cell
Cell: a = 8.064 Å, b = 8.730 Å, c = 14.815 Å, α = 90.23 °, β = 90.14 °, γ = 90.13 °
Li: neighbours 3 to 4 O at 1.85–2.29 Å
Fe: neighbours 4 O at 1.85–2.08 Å
P: neighbours 4 O at 1.50–1.56 Å
O: neighbours 1 P at 1.50–1.56 Å, 1 Fe at 1.85–2.08 Å, 0 to 1 Li at 1.85–2.29 Å
Volume 173.8 Å³ per formula unit, formation energy -668 kcal/mol

Pd9Ta20S50
Space group C2/m (No. 12), 158 atoms in the conventional cell
Cell: a = 12.181 Å, b = 16.388 Å, c = 15.141 Å, β = 104.05 °
Ta ×4 at 0.8500 0.5000 0.1221
Ta ×8 at 0.8482 0.7001 0.1241
Ta ×8 at 0.3484 0.3993 0.1238
Ta ×8 at 0.9251 0.6007 0.3177
Ta ×8 at 0.9246 0.7998 0.3188
Ta ×4 at 0.4244 0.5000 0.3181
Pd ×4 at 0.0000 0.9002 0.5000
Pd ×4 at 0.0000 0.3005 0.5000
Pd ×2 at 0.0000 0.5000 0.5000
Pd ×4 at 0.0000 0.0997 0.0000
Pd ×4 at 0.0000 0.6973 0.0000
S ×8 at 0.2478 0.6999 0.1979
S ×8 at 0.7482 0.4010 0.1969
S ×4 at 0.2477 0.5000 0.1967
S ×8 at 0.1502 0.6002 0.0054
S ×8 at 0.1466 0.7976 0.0066
S ×4 at 0.6514 0.5000 0.0055
S ×8 at 0.0762 0.7001 0.3734
S ×8 at 0.0756 0.9001 0.3733
S ×4 at 0.0753 0.5000 0.3729
S ×8 at 0.0011 0.5995 0.1816
S ×8 at 0.0009 0.7999 0.1838
S ×4 at 0.5006 0.5000 0.1829
S ×8 at 0.3264 0.5999 0.3928
S ×8 at 0.8264 0.3003 0.3927
S ×4 at 0.8274 0.5000 0.3918
Volume 1466.0 Å³ per formula unit, formation energy -1849 kcal/mol

### AgLaO3
Space group Pm-3m (No. 221), 5 atoms in the conventional cell
Cell: a = 4.039 Å
La ×1 at 0.5000 0.5000 0.5000; neighbours 12 O at 2.86 Å
Ag ×1 at 0.0000 0.0000 0.0000; neighbours 6 O at 2.02 Å
O ×3 at 0.5000 0.0000 0.0000; neighbours 2 Ag at 2.02 Å, 4 La at 2.86 Å
Volume 65.9 Å³ per formula unit, formation energy -190 kcal/mol

### K3ZrC3O13
Space group Pc (No. 7), 80 atoms in the conventional cell
Cell: a = 6.974 Å, b = 11.337 Å, c = 16.360 Å, β = 113.18 °
K ×2 at 0.3545 0.1323 0.1167; neighbours 10 O at 2.63–3.54 Å
K ×2 at 0.6298 0.6404 0.3895; neighbours 10 O at 2.65–3.42 Å
K ×2 at 0.9897 0.9382 0.3788; neighbours 11 O at 2.68–3.43 Å
K ×2 at 0.9953 0.4320 0.1236; neighbours 10 O at 2.69–3.22 Å
K ×2 at 0.1214 0.7724 0.1926; neighbours 8 O at 2.68–3.27 Å
K ×2 at 0.8592 0.2742 0.3085; neighbours 8 O at 2.68–3.17 Å
Zr ×2 at 0.5481 0.1141 0.4383; neighbours 8 O at 2.11–2.21 Å
Zr ×2 at 0.4401 0.6143 0.0665; neighbours 8 O at 2.12–2.21 Å
C ×2 at 0.2763 0.1851 0.2826; neighbours 3 O at 1.24–1.32 Å
C ×2 at 0.7086 0.6860 0.2217; neighbours 3 O at 1.24–1.32 Å
C ×2 at 0.4442 0.8939 0.4077; neighbours 3 O at 1.24–1.31 Å
C ×2 at 0.5435 0.3924 0.0945; neighbours 3 O at 1.24–1.32 Å
C ×2 at 0.9490 0.9093 0.0210; neighbours 3 O at 1.24–1.32 Å
C ×2 at 0.0396 0.4097 0.4816; neighbours 3 O at 1.24–1.32 Å
O ×2 at 0.4465 0.7911 0.0262; neighbours 1 O at 1.52 Å, 2 Zr at 2.12 Å
O ×2 at 0.5525 0.2899 0.4823; neighbours 1 O at 1.52 Å, 2 Zr at 2.11–2.13 Å
O ×2 at 0.1502 0.2319 0.2139; neighbours 1 C at 1.24 Å, 3 K at 2.69–3.04 Å
O ×2 at 0.8333 0.7350 0.2896; neighbours 1 C at 1.24 Å, 3 K at 2.71–3.04 Å
O ×2 at 0.4790 0.1818 0.3037; neighbours 1 C at 1.32 Å, 1 Zr at 2.20 Å, 2 K at 2.82–2.89 Å
O ×2 at 0.5059 0.6826 0.2002; neighbours 1 C at 1.32 Å, 1 Zr at 2.19 Å, 2 K at 2.82–2.91 Å
O ×2 at 0.2219 0.1338 0.3419; neighbours 1 C at 1.31 Å, 1 Zr at 2.21 Å, 2 K at 2.85–2.94 Å
O ×2 at 0.7650 0.6325 0.1638; neighbours 1 C at 1.31 Å, 1 Zr at 2.21 Å, 2 K at 2.83–3.00 Å
O ×2 at 0.5852 0.9409 0.3840; neighbours 1 C at 1.30 Å, 1 Zr at 2.21 Å, 2 K at 2.86–3.42 Å
O ×2 at 0.4136 0.4412 0.1238; neighbours 1 C at 1.30 Å, 1 Zr at 2.21 Å, 2 K at 2.92–3.52 Å
O ×2 at 0.4074 0.9562 0.4678; neighbours 1 C at 1.31 Å, 1 Zr at 2.18 Å, 2 K at 2.70–2.79 Å
O ×2 at 0.5763 0.4568 0.0342; neighbours 1 C at 1.32 Å, 1 Zr at 2.18 Å, 2 K at 2.72–2.77 Å
O ×2 at 0.3443 0.8030 0.3741; neighbours 1 C at 1.24 Å, 3 K at 2.65–2.94 Å
O ×2 at 0.6362 0.2977 0.1223; neighbours 1 C at 1.24 Å, 3 K at 2.69–2.92 Å
O ×2 at 0.1342 0.9391 0.0563; neighbours 1 C at 1.24 Å, 3 K at 2.63–3.01 Å
O ×2 at 0.8571 0.4440 0.4452; neighbours 1 C at 1.24 Å, 3 K at 2.68–3.03 Å
O ×2 at 0.8593 0.1300 0.4385; neighbours 1 C at 1.32 Å, 1 Zr at 2.18 Å, 2 K at 2.68 Å
O ×2 at 0.1270 0.6249 0.0654; neighbours 1 C at 1.32 Å, 1 Zr at 2.18 Å, 2 K at 2.68 Å
O ×2 at 0.8186 0.9170 0.0601; neighbours 1 C at 1.30 Å, 1 Zr at 2.17 Å, 1 K at 2.87 Å
O ×2 at 0.1710 0.4089 0.4426; neighbours 1 C at 1.31 Å, 1 Zr at 2.17 Å, 1 K at 2.85 Å
O ×2 at 0.7765 0.0295 0.2061; neighbours 1 O at 1.21 Å, 3 K at 2.82–3.17 Å
O ×2 at 0.2274 0.5183 0.2957; neighbours 1 O at 1.21 Å, 3 K at 2.81–3.27 Å
O ×2 at 0.6468 0.9523 0.1875; neighbours 1 O at 1.21 Å, 2 K at 2.79–3.11 Å
O ×2 at 0.3647 0.4454 0.3187; neighbours 1 O at 1.21 Å, 2 K at 2.82–3.22 Å
O ×2 at 0.0612 0.2829 0.9853; neighbours 1 O at 1.21 Å, 4 K at 2.87–3.00 Å
O ×2 at 0.1397 0.6547 0.4471; neighbours 1 O at 1.21 Å, 3 K at 3.31–3.54 Å
Volume 297.3 Å³ per formula unit, formation energy -820 kcal/mol